Crystal structures (calculated, ±3 kJ/mol per atom)

LiMo6S8
Space group P-1 (No. 2), 30 atoms in the conventional cell
Cell: a = 6.458 Å, b = 8.929 Å, c = 9.269 Å, α = 89.90 °, β = 89.64 °, γ = 86.37 °
Li ×2 at 0.0960 0.2976 0.2595; neighbours 4 S at 2.43–2.56 Å
Mo ×2 at 0.2134 0.2721 0.6776; neighbours 5 S at 2.40–2.46 Å, 4 Mo at 2.67–2.83 Å
Mo ×2 at 0.2136 0.7735 0.1770; neighbours 5 S at 2.41–2.45 Å, 4 Mo at 2.71–2.81 Å
Mo ×2 at 0.4058 0.8682 0.4167; neighbours 5 S at 2.42–2.46 Å, 4 Mo at 2.68–2.82 Å
Mo ×2 at 0.4529 0.5663 0.3441; neighbours 5 S at 2.40–2.49 Å, 4 Mo at 2.63–2.81 Å
Mo ×2 at 0.4068 0.3654 0.9130; neighbours 5 S at 2.40–2.49 Å, 4 Mo at 2.63–2.80 Å
Mo ×2 at 0.4511 0.0594 0.8450; neighbours 5 S at 2.42–2.46 Å, 4 Mo at 2.68–2.83 Å
S ×2 at 0.1342 0.6935 0.4235; neighbours 4 Mo at 2.40–2.45 Å
S ×2 at 0.1330 0.1918 0.9246; neighbours 4 Mo at 2.42–2.46 Å
S ×2 at 0.2683 0.0096 0.6245; neighbours 4 Mo at 2.40–2.46 Å
S ×2 at 0.2120 0.0332 0.2494; neighbours 3 Mo at 2.41–2.44 Å, 1 Li at 2.43 Å
S ×2 at 0.2644 0.5082 0.1238; neighbours 4 Mo at 2.42–2.49 Å, 1 Li at 2.56 Å
S ×2 at 0.2157 0.5336 0.7478; neighbours 3 Mo at 2.42 Å, 1 Li at 2.44 Å
S ×2 at 0.3831 0.3163 0.4472; neighbours 4 Mo at 2.43–2.49 Å, 1 Li at 2.56 Å
S ×2 at 0.3863 0.8173 0.9511; neighbours 4 Mo at 2.40–2.46 Å
Volume 266.7 Å³ per formula unit, formation energy -1221 kJ/mol

LiMoS2
Space group P-1 (No. 2), 16 atoms in the conventional cell
Cell: a = 6.211 Å, b = 6.609 Å, c = 6.721 Å, α = 60.93 °, β = 89.94 °, γ = 89.77 °
Li ×2 at 0.0090 0.4798 0.2930; neighbours 6 S at 2.51–2.60 Å
Li ×2 at 0.9786 0.0089 0.7408; neighbours 6 S at 2.50–2.61 Å
Mo ×2 at 0.5008 0.4919 0.2107; neighbours 6 S at 2.38–2.56 Å, 1 Mo at 2.78 Å
Mo ×2 at 0.4952 0.9438 0.8067; neighbours 6 S at 2.36–2.58 Å
S ×2 at 0.7756 0.3450 0.0685; neighbours 3 Mo at 2.38 Å, 3 Li at 2.51–2.55 Å
S ×2 at 0.7491 0.8179 0.1042; neighbours 3 Mo at 2.36–2.46 Å, 3 Li at 2.54–2.57 Å
S ×2 at 0.7005 0.3219 0.5913; neighbours 3 Li at 2.50–2.60 Å, 3 Mo at 2.53–2.56 Å
S ×2 at 0.7210 0.8479 0.5684; neighbours 3 Mo at 2.43–2.58 Å, 3 Li at 2.50–2.61 Å
Volume 60.3 Å³ per formula unit, formation energy -440 kJ/mol

Li7Mo12S16
Space group P1 (No. 1), 35 atoms in the conventional cell
Cell: a = 6.591 Å, b = 6.643 Å, c = 13.201 Å, α = 93.52 °, β = 94.31 °, γ = 96.31 °
Li ×1 at 0.9311 0.1328 0.4735; neighbours 4 S at 2.47–2.51 Å
Li ×1 at 0.3531 0.9478 0.0124; neighbours 4 S at 2.40–2.48 Å
Li ×1 at 0.4137 0.9701 0.5078; neighbours 4 S at 2.38–2.48 Å
Li ×1 at 0.8895 0.1204 0.9822; neighbours 4 S at 2.42–2.56 Å
Li ×1 at 0.9811 0.6366 0.5142; neighbours 4 S at 2.39–2.42 Å
Li ×1 at 0.0221 0.9913 0.7576; neighbours 6 S at 2.36–2.85 Å
Li ×1 at 0.0007 0.0107 0.2277; neighbours 6 S at 2.36–2.90 Å
Mo ×1 at 0.2467 0.4040 0.7704; neighbours 5 S at 2.42–2.57 Å, 4 Mo at 2.63–2.66 Å
Mo ×1 at 0.2372 0.4161 0.2687; neighbours 5 S at 2.45–2.56 Å, 4 Mo at 2.63–2.66 Å
Mo ×1 at 0.4749 0.7629 0.7901; neighbours 5 S at 2.45–2.63 Å, 4 Mo at 2.63–2.67 Å
Mo ×1 at 0.4275 0.5399 0.6126; neighbours 5 S at 2.45–2.61 Å, 4 Mo at 2.63–2.67 Å
Mo ×1 at 0.4625 0.7721 0.2878; neighbours 5 S at 2.44–2.63 Å, 4 Mo at 2.64–2.68 Å
Mo ×1 at 0.4184 0.5481 0.1104; neighbours 5 S at 2.43–2.55 Å, 4 Mo at 2.63–2.68 Å
Mo ×1 at 0.6016 0.4533 0.8813; neighbours 5 S at 2.45–2.55 Å, 4 Mo at 2.63–2.68 Å
Mo ×1 at 0.5594 0.2282 0.7042; neighbours 5 S at 2.44–2.63 Å, 4 Mo at 2.64–2.68 Å
Mo ×1 at 0.5926 0.4589 0.3788; neighbours 5 S at 2.44–2.61 Å, 4 Mo at 2.64–2.66 Å
Mo ×1 at 0.5481 0.2380 0.2015; neighbours 5 S at 2.44–2.62 Å, 4 Mo at 2.64–2.66 Å
Mo ×1 at 0.7837 0.5852 0.7234; neighbours 5 S at 2.45–2.56 Å, 4 Mo at 2.63–2.65 Å
Mo ×1 at 0.7748 0.5967 0.2211; neighbours 5 S at 2.41–2.57 Å, 4 Mo at 2.64 Å
S ×1 at 0.1504 0.7047 0.6835; neighbours 2 Li at 2.36–2.41 Å, 4 Mo at 2.45–2.56 Å
S ×1 at 0.1420 0.7125 0.1788; neighbours 1 Li at 2.36 Å, 4 Mo at 2.43–2.57 Å
S ×1 at 0.2954 0.6125 0.9288; neighbours 1 Li at 2.40 Å, 4 Mo at 2.42–2.55 Å
S ×1 at 0.2211 0.2043 0.6053; neighbours 3 Mo at 2.46–2.48 Å, 3 Li at 2.47–2.85 Å
S ×1 at 0.2927 0.6232 0.4310; neighbours 2 Li at 2.41–2.48 Å, 4 Mo at 2.45–2.61 Å
S ×1 at 0.2086 0.2170 0.1034; neighbours 3 Li at 2.42–2.58 Å, 3 Mo at 2.46–2.49 Å
S ×1 at 0.3865 0.1223 0.8562; neighbours 2 Li at 2.44–2.67 Å, 4 Mo at 2.47–2.63 Å
S ×1 at 0.3721 0.1314 0.3526; neighbours 2 Li at 2.38–2.85 Å, 4 Mo at 2.46–2.63 Å
S ×1 at 0.6513 0.8702 0.6381; neighbours 2 Li at 2.41–2.82 Å, 4 Mo at 2.47–2.63 Å
S ×1 at 0.6370 0.8804 0.1348; neighbours 2 Li at 2.48–2.64 Å, 4 Mo at 2.48–2.62 Å
S ×1 at 0.8086 0.7849 0.8875; neighbours 3 Mo at 2.45 Å, 2 Li at 2.47–2.65 Å
S ×1 at 0.7273 0.3731 0.5604; neighbours 2 Li at 2.42–2.48 Å, 4 Mo at 2.46–2.61 Å
S ×1 at 0.7986 0.7992 0.3851; neighbours 3 Li at 2.39–2.90 Å, 3 Mo at 2.46–2.50 Å
S ×1 at 0.7237 0.3869 0.0633; neighbours 4 Mo at 2.41–2.55 Å, 1 Li at 2.42 Å
S ×1 at 0.8805 0.2868 0.8127; neighbours 2 Li at 2.36–2.56 Å, 4 Mo at 2.44–2.57 Å
S ×1 at 0.8714 0.2956 0.3091; neighbours 2 Li at 2.39–2.51 Å, 4 Mo at 2.44–2.56 Å
Volume 571.4 Å³ per formula unit, formation energy -3488 kJ/mol

LiMo6Se6S2
Space group P1 (No. 1), 15 atoms in the conventional cell
Cell: a = 6.605 Å, b = 6.610 Å, c = 6.664 Å, α = 90.65 °, β = 94.13 °, γ = 93.36 °
Li ×1 at 0.8747 0.0878 0.0104; neighbours 1 S at 2.46 Å, 4 Se at 2.57–2.76 Å
Mo ×1 at 0.2297 0.4019 0.5448; neighbours 1 S at 2.44 Å, 4 Se at 2.50–2.58 Å, 4 Mo at 2.67–2.80 Å
Mo ×1 at 0.5525 0.2297 0.4151; neighbours 1 S at 2.47 Å, 4 Se at 2.51–2.66 Å, 4 Mo at 2.63–2.80 Å
Mo ×1 at 0.4156 0.5469 0.2251; neighbours 2 S at 2.42–2.46 Å, 3 Se at 2.54–2.58 Å, 4 Mo at 2.63–2.80 Å
Mo ×1 at 0.7920 0.5866 0.4469; neighbours 2 S at 2.40–2.51 Å, 3 Se at 2.50–2.62 Å, 4 Mo at 2.70–2.80 Å
Mo ×1 at 0.4653 0.7602 0.5792; neighbours 1 S at 2.43 Å, 4 Se at 2.56–2.65 Å, 4 Mo at 2.63–2.75 Å
Mo ×1 at 0.5998 0.4479 0.7791; neighbours 1 S at 2.52 Å, 4 Se at 2.53–2.59 Å, 4 Mo at 2.63–2.80 Å
Se ×1 at 0.3898 0.1116 0.7448; neighbours 4 Mo at 2.55–2.65 Å
Se ×1 at 0.2667 0.6080 0.8635; neighbours 4 Mo at 2.50–2.59 Å
Se ×1 at 0.8803 0.2529 0.6328; neighbours 4 Mo at 2.51–2.62 Å, 1 Li at 2.76 Å
Se ×1 at 0.6332 0.8768 0.2518; neighbours 4 Mo at 2.54–2.66 Å, 1 Li at 2.69 Å
Se ×1 at 0.2071 0.2080 0.2157; neighbours 3 Mo at 2.52–2.56 Å, 1 Li at 2.58 Å
Se ×1 at 0.8188 0.7743 0.7770; neighbours 3 Mo at 2.50–2.59 Å, 1 Li at 2.57 Å
S ×1 at 0.7291 0.3931 0.1389; neighbours 4 Mo at 2.40–2.52 Å, 1 Li at 2.46 Å
S ×1 at 0.1451 0.7143 0.3748; neighbours 4 Mo at 2.42–2.51 Å
Volume 289.7 Å³ per formula unit, formation energy -1036 kJ/mol

LiMo6Se2S6
Space group R-3 (No. 148), 45 atoms in the conventional cell
Cell: a = 9.220 Å, c = 11.063 Å
Li ×3 at 0.3333 0.6667 0.6667; neighbours 2 Se at 2.39 Å
Mo ×18 at 0.9845 0.8231 0.6055; neighbours 4 S at 2.42–2.47 Å, 1 Se at 2.52 Å, 4 Mo at 2.71–2.81 Å
Se ×6 at 0.0000 0.0000 0.7836; neighbours 1 Li at 2.39 Å, 3 Mo at 2.52 Å
S ×18 at 0.0325 0.3190 0.5829; neighbours 4 Mo at 2.42–2.47 Å
Volume 271.5 Å³ per formula unit, formation energy -1140 kJ/mol

Li7Mo12Se16
Space group P1 (No. 1), 35 atoms in the conventional cell
Cell: a = 6.887 Å, b = 6.903 Å, c = 13.816 Å, α = 93.77 °, β = 96.64 °, γ = 93.90 °
Li ×1 at 0.0237 0.9642 0.6846; neighbours 4 Se at 2.47–2.54 Å
Li ×1 at 0.0190 0.5359 0.9953; neighbours 6 Se at 2.48–3.06 Å
Li ×1 at 0.0033 0.5196 0.4971; neighbours 6 Se at 2.43–2.96 Å
Li ×1 at 0.8687 0.0237 0.0389; neighbours 5 Se at 2.53–3.10 Å
Li ×1 at 0.4472 0.0169 0.4933; neighbours 5 Se at 2.44–3.06 Å
Li ×1 at 0.9695 0.0408 0.3191; neighbours 4 Se at 2.48–2.52 Å
Li ×1 at 0.3594 0.0452 0.9754; neighbours 4 Se at 2.51–2.56 Å
Mo ×1 at 0.5819 0.7657 0.2281; neighbours 5 Se at 2.56–2.74 Å, 4 Mo at 2.64–2.69 Å
Mo ×1 at 0.5831 0.7515 0.7279; neighbours 5 Se at 2.56–2.76 Å, 4 Mo at 2.66–2.68 Å
Mo ×1 at 0.2392 0.5560 0.2045; neighbours 5 Se at 2.57–2.73 Å, 4 Mo at 2.66–2.68 Å
Mo ×1 at 0.4580 0.5897 0.3783; neighbours 5 Se at 2.55–2.77 Å, 4 Mo at 2.67 Å
Mo ×1 at 0.2414 0.5366 0.7056; neighbours 5 Se at 2.58–2.71 Å, 4 Mo at 2.64–2.67 Å
Mo ×1 at 0.4606 0.5771 0.8785; neighbours 5 Se at 2.58–2.80 Å, 4 Mo at 2.66–2.70 Å
Mo ×1 at 0.5400 0.4242 0.1196; neighbours 5 Se at 2.58–2.80 Å, 4 Mo at 2.66–2.69 Å
Mo ×1 at 0.7580 0.4632 0.2926; neighbours 5 Se at 2.57–2.71 Å, 4 Mo at 2.64–2.67 Å
Mo ×1 at 0.5421 0.4109 0.6199; neighbours 5 Se at 2.56–2.77 Å, 4 Mo at 2.67 Å
Mo ×1 at 0.7602 0.4447 0.7935; neighbours 5 Se at 2.58–2.73 Å, 4 Mo at 2.66–2.67 Å
Mo ×1 at 0.4151 0.2500 0.2704; neighbours 5 Se at 2.56–2.75 Å, 4 Mo at 2.67 Å
Mo ×1 at 0.4184 0.2339 0.7703; neighbours 5 Se at 2.55–2.75 Å, 4 Mo at 2.64–2.70 Å
Se ×1 at 0.2849 0.8818 0.3105; neighbours 2 Li at 2.51–2.72 Å, 4 Mo at 2.58–2.75 Å
Se ×1 at 0.2840 0.8665 0.8093; neighbours 2 Li at 2.50–2.51 Å, 4 Mo at 2.59–2.75 Å
Se ×1 at 0.3688 0.7260 0.0594; neighbours 2 Li at 2.56–2.69 Å, 4 Mo at 2.59–2.80 Å
Se ×1 at 0.7894 0.7869 0.4006; neighbours 2 Li at 2.48–2.76 Å, 3 Mo at 2.55–2.62 Å
Se ×1 at 0.3631 0.7081 0.5611; neighbours 2 Li at 2.44–2.74 Å, 4 Mo at 2.58–2.77 Å
Se ×1 at 0.7945 0.7765 0.8937; neighbours 2 Li at 2.53–2.70 Å, 3 Mo at 2.56–2.58 Å
Se ×1 at 0.8654 0.6401 0.1440; neighbours 2 Li at 2.50–3.10 Å, 4 Mo at 2.56–2.73 Å
Se ×1 at 0.8686 0.6196 0.6461; neighbours 2 Li at 2.43–2.54 Å, 4 Mo at 2.56–2.71 Å
Se ×1 at 0.1307 0.3816 0.3524; neighbours 2 Li at 2.44–2.52 Å, 4 Mo at 2.56–2.71 Å
Se ×1 at 0.1336 0.3584 0.8532; neighbours 1 Li at 2.48 Å, 4 Mo at 2.55–2.73 Å
Se ×1 at 0.1996 0.2256 0.1045; neighbours 3 Li at 2.51–2.96 Å, 3 Mo at 2.57–2.61 Å
Se ×1 at 0.6393 0.2918 0.4374; neighbours 2 Li at 2.46–2.87 Å, 4 Mo at 2.57–2.77 Å
Se ×1 at 0.2072 0.2128 0.5984; neighbours 3 Li at 2.51–2.96 Å, 3 Mo at 2.58–2.63 Å
Se ×1 at 0.6386 0.2761 0.9400; neighbours 3 Li at 2.53–3.06 Å, 4 Mo at 2.59–2.80 Å
Se ×1 at 0.7118 0.1324 0.1888; neighbours 2 Li at 2.52–2.54 Å, 4 Mo at 2.59–2.74 Å
Se ×1 at 0.7115 0.1200 0.6861; neighbours 2 Li at 2.47–3.06 Å, 4 Mo at 2.56–2.76 Å
Volume 649.1 Å³ per formula unit, formation energy -2904 kJ/mol